## Crystal structures (calculated, ±1.5 kcal/mol per atom)

### MgB3O13
Space group P-1 (No. 2), 34 atoms in the conventional cell
Cell: a = 6.185 Å, b = 9.203 Å, c = 9.576 Å, α = 65.99 °, β = 88.54 °, γ = 89.38 °
Mg ×2 at 0.2326 0.5499 0.9882
B ×2 at 0.9975 0.4195 0.8057
B ×2 at 0.0343 0.2763 0.6494
B ×2 at 0.8498 0.1514 0.8868
O ×2 at 0.5439 0.4468 0.5519
O ×2 at 0.7471 0.0717 0.4716
O ×2 at 0.4233 0.0545 0.7623
O ×2 at 0.4457 0.3663 0.9959
O ×2 at 0.4982 0.4956 0.8667
O ×2 at 0.0144 0.5381 0.8482
O ×2 at 0.8771 0.2867 0.9127
O ×2 at 0.0749 0.4091 0.6743
O ×2 at 0.1133 0.2684 0.5182
O ×2 at 0.6460 0.1915 0.4019
O ×2 at 0.9218 0.1480 0.7514
O ×2 at 0.7519 0.0175 0.9903
O ×2 at 0.3328 0.9408 0.8561
Volume 248.9 Å³ per formula unit, formation energy -505 kcal/mol

### NpH3
Space group P6_3/mmc (No. 194), 8 atoms in the conventional cell
Cell: a = 3.750 Å, c = 6.676 Å
Np ×2 at 0.6667 0.3333 0.7500
H ×2 at 0.0000 0.0000 0.7500
H ×4 at 0.6667 0.3333 0.4052
Volume 40.7 Å³ per formula unit, formation energy -40 kcal/mol
Same arrangement of atoms: TbH3, PuH3, BiF3, GdH3

### B6NH10
Space group Fm-3 (No. 202), 136 atoms in the conventional cell
Cell: a = 10.765 Å
B ×48 at 0.9180 0.5000 0.6336
H ×32 at 0.6951 0.6951 0.8049
H ×48 at 0.8606 0.5000 0.7286
N ×8 at 0.7500 0.7500 0.7500
Volume 155.9 Å³ per formula unit, formation energy -98 kcal/mol

### MgV2O4
Space group Cm (No. 8), 112 atoms in the conventional cell
Cell: a = 10.295 Å, b = 5.917 Å, c = 19.674 Å, β = 100.32 °
Mg ×2 at 0.1537 0.5000 0.9696
Mg ×2 at 0.1239 0.0000 0.8750
Mg ×2 at 0.9031 0.0000 0.7186
Mg ×2 at 0.8749 0.5000 0.6247
Mg ×2 at 0.1250 0.5000 0.3754
Mg ×2 at 0.0001 0.5000 0.5004
Mg ×2 at 0.8736 0.0000 0.1256
Mg ×2 at 0.7493 0.0000 0.2500
V ×4 at 0.3771 0.2542 0.8752
V ×2 at 0.2509 0.0000 0.7481
V ×2 at 0.1528 0.0000 0.4673
V ×4 at 0.1255 0.7530 0.6255
V ×2 at 0.0970 0.5000 0.7810
V ×2 at 0.9035 0.5000 0.2185
V ×4 at 0.8750 0.2496 0.3753
V ×2 at 0.8473 0.0000 0.5331
V ×4 at 0.6258 0.2490 0.1249
V ×2 at 0.0973 0.0000 0.2824
V ×2 at 0.9994 0.0000 0.9978
V ×2 at 0.8464 0.5000 0.0302
O ×4 at 0.0517 0.2317 0.9361
O ×2 at 0.9358 0.0000 0.8197
O ×2 at 0.3214 0.5000 0.9352
O ×2 at 0.9326 0.5000 0.8141
O ×4 at 0.3006 0.2306 0.6857
O ×4 at 0.1967 0.2352 0.8134
O ×2 at 0.1867 0.0000 0.5656
O ×2 at 0.3144 0.0000 0.9317
O ×2 at 0.0722 0.0000 0.6842
O ×4 at 0.0529 0.7400 0.4345
O ×2 at 0.1823 0.5000 0.5666
O ×4 at 0.9467 0.7406 0.5659
O ×2 at 0.9361 0.5000 0.3174
O ×2 at 0.0635 0.5000 0.6834
O ×2 at 0.8183 0.5000 0.4347
O ×2 at 0.9319 0.0000 0.3152
O ×4 at 0.8035 0.2416 0.1848
O ×4 at 0.6965 0.2405 0.3156
O ×2 at 0.6854 0.0000 0.0710
O ×2 at 0.8138 0.0000 0.4334
O ×2 at 0.0669 0.5000 0.1849
O ×2 at 0.6814 0.5000 0.0632
O ×4 at 0.9458 0.2359 0.0633
O ×2 at 0.0638 0.0000 0.1820
Volume 73.7 Å³ per formula unit, formation energy -433 kcal/mol